Relaxed crystal structures (computed, machine-learned potential, ±0.05 eV/atom)

Zn5Si2N6
Space group C2/c (No. 15), 52 atoms in the conventional cell
Cell: a = 8.783 Å, b = 5.537 Å, c = 13.159 Å, β = 92.77 °
Zn ×4 at 0.5000 0.0314 0.2500
Zn ×8 at 0.6119 0.2369 0.5344
Zn ×8 at 0.1422 0.0593 0.2265
Si ×8 at 0.2879 0.7367 0.0931
N ×8 at 0.6772 0.2178 0.1974
N ×8 at 0.2488 0.9780 0.0059
N ×8 at 0.4734 0.7422 0.1410
Volume 159.8 Å³ per formula unit, formation energy -0.403 eV/atom

Zn7SiN6
Space group Pbcn (No. 60), 56 atoms in the conventional cell
Cell: a = 9.197 Å, b = 5.419 Å, c = 12.376 Å
Zn ×8 at 0.5130 0.7430 0.4875
Zn ×8 at 0.7677 0.5616 0.1272
Zn ×8 at 0.7773 0.6823 0.3859
Zn ×4 at 0.5000 0.3638 0.2500
Si ×4 at 0.5000 0.8486 0.2500
N ×8 at 0.6507 0.6543 0.2530
N ×8 at 0.6661 0.5298 0.9904
N ×8 at 0.9949 0.5462 0.1364
Volume 154.2 Å³ per formula unit, formation energy -0.175 eV/atom


Relaxed crystal structure (±1.2 kcal/mol per atom)

### Zr3Si6N11
Space group P4bm (No. 100), 40 atoms in the conventional cell
Cell: a = 9.774 Å, c = 4.798 Å
Zr ×4 at 0.3130 0.8130 0.9629; neighbours 8 N at 2.19–2.98 Å, 1 Si at 2.69 Å
Zr ×2 at 0.5000 0.5000 0.9778; neighbours 8 N at 2.39–2.47 Å
Si ×8 at 0.4155 0.2989 0.5301; neighbours 4 N at 1.70–1.74 Å
Si ×4 at 0.8798 0.3798 0.0412; neighbours 4 N at 1.66–1.74 Å, 1 Zr at 2.69 Å
N ×8 at 0.3194 0.4279 0.6769; neighbours 2 Si at 1.70–1.72 Å, 2 Zr at 2.19–2.39 Å
N ×8 at 0.4169 0.2820 0.1743; neighbours 2 Si at 1.72–1.74 Å, 3 Zr at 2.47–2.98 Å
N ×4 at 0.8390 0.3390 0.6975; neighbours 3 Si at 1.74 Å, 1 Zr at 2.46 Å
N ×2 at 0.5000 0.0000 0.0625; neighbours 2 Si at 1.66 Å, 2 Zr at 2.63 Å
Volume 229.2 Å³ per formula unit, formation energy -509 kcal/mol
Same arrangement of atoms: Nd3Si6N11, La3Si6N11, Sm3Si6N11, Pr3Si6N11